# Polymorphs of LuP3O9 (calculated, ±2 kcal/mol)

a) I-43d, 196.6 Å³ per formula unit, energy above the lowest 1.7 kcal/mol
   Lu: 6 O at 2.18 Å
   P: 4 O at 1.48–1.59 Å
   O: 1 to 2 P at 1.48–1.59 Å, 0 to 1 Lu at 2.18 Å

b) Cc, 182.1 Å³ per formula unit, energy above the lowest 3.4 kcal/mol
   Lu: 6 O at 2.18–2.21 Å
   P: 4 O at 1.48–1.59 Å
   O: 1 to 2 P at 1.48–1.59 Å, 0 to 1 Lu at 2.18–2.21 Å

c) Cc, 182.7 Å³ per formula unit, energy above the lowest 2.3 kcal/mol
   Lu: 6 O at 2.17–2.21 Å
   P: 4 O at 1.48–1.60 Å
   O: 1 to 2 P at 1.48–1.60 Å, 0 to 1 Lu at 2.17–2.21 Å

d) R-3, 190.8 Å³ per formula unit, energy above the lowest 2.0 kcal/mol
   Lu: 6 O at 2.13–2.22 Å
   P: 4 O at 1.48–1.59 Å
   O: 1 to 2 P at 1.48–1.59 Å, 0 to 1 Lu at 2.13–2.22 Å

e) P2_1/m, 179.0 Å³ per formula unit, energy above the lowest 0.0 kcal/mol
   Lu: 6 O at 2.17–2.23 Å
   P: 4 O at 1.48–1.59 Å
   O: 1 to 2 P at 1.48–1.59 Å, 0 to 1 Lu at 2.17–2.23 Å

---

# Crystal structures (±1.2 kcal/mol per atom)

Lu3Pd20P6
Space group Fm-3m (No. 225), 116 atoms in the conventional cell
Cell: a = 12.036 Å
Lu ×8 at 0.7500 0.7500 0.2500
Lu ×4 at 0.0000 0.5000 0.5000
P ×24 at 0.2631 0.0000 0.0000
Pd ×32 at 0.3835 0.8835 0.8835
Pd ×48 at 0.5000 0.6727 0.1727
Volume 435.9 Å³ per formula unit, formation energy −522 kcal/mol

Pr9Ga5S21
Space group R3 (No. 146), 210 atoms in the conventional cell
Cell: a = 17.204 Å, c = 18.033 Å
Pr ×9 at 0.3017 0.4650 0.5831
Pr ×9 at 0.9717 0.7975 0.2541
Pr ×9 at 0.9782 0.8019 0.5749
Pr ×9 at 0.0280 0.2007 0.4113
Pr ×9 at 0.0268 0.2014 0.7567
Pr ×9 at 0.6958 0.5355 0.4108
Ga ×9 at 0.0037 0.6656 0.3887
Ga ×9 at 0.6729 0.6698 0.5553
Ga ×3 at 0.0000 0.0000 0.8537
Ga ×3 at 0.0000 0.0000 0.1515
Ga ×3 at 0.0000 0.0000 0.6550
Ga ×3 at 0.0000 0.0000 0.3509
S ×9 at 0.1149 0.7930 0.3366
S ×9 at 0.1127 0.8002 0.6734
S ×9 at 0.7714 0.1286 0.3393
S ×9 at 0.5634 0.5385 0.5068
S ×9 at 0.8875 0.1997 0.5022
S ×9 at 0.2170 0.8725 0.5072
S ×9 at 0.0017 0.6651 0.5123
S ×9 at 0.6650 0.6672 0.3456
S ×9 at 0.9822 0.8689 0.4205
S ×9 at 0.9848 0.8775 0.7705
S ×9 at 0.6501 0.2032 0.4367
S ×9 at 0.0163 0.1228 0.2662
S ×9 at 0.0122 0.1278 0.6060
S ×9 at 0.3531 0.7995 0.5902
Volume 770.4 Å³ per formula unit, formation energy −1516 kcal/mol

MgCu3W4O12
Space group Imm2 (No. 44), 40 atoms in the conventional cell
Cell: a = 7.568 Å, b = 7.584 Å, c = 7.516 Å
Mg ×2 at 0.0000 0.0000 0.0870
Cu ×2 at 0.0000 0.0000 0.5014
Cu ×2 at 0.5000 0.0000 0.4934
Cu ×2 at 0.0000 0.5000 0.4979
W ×8 at 0.2534 0.2547 0.2476
O ×8 at 0.3088 0.7930 0.4964
O ×4 at 0.0000 0.1994 0.7012
O ×4 at 0.7875 0.5000 0.3027
O ×4 at 0.2782 0.0000 0.1809
O ×4 at 0.0000 0.1895 0.2879
Volume 215.7 Å³ per formula unit, formation energy −789 kcal/mol

---

# Polymorphs of PrLuS3 (±3 kJ/mol)

A) Cmcm, 116.4 Å³ per formula unit, energy above the lowest 75.6 kJ/mol; a = 3.770 Å, b = 12.728 Å, c = 9.703 Å
   Pr (0.500, 0.500, 0.500): 6 S at 2.78 Å
   Lu (0.500, 0.254, 0.750): 8 S at 2.66–3.46 Å
   S (0.000, 0.107, 0.750): 2 Lu at 2.66 Å, 2 Pr at 2.78 Å
   S (0.000, 0.350, 0.580): 2 Pr at 2.79 Å, 3 Lu at 2.79–3.46 Å

B) Cmcm, 113.0 Å³ per formula unit, energy above the lowest 0.0 kJ/mol; a = 3.851 Å, b = 12.475 Å, c = 9.404 Å
   Pr (0.500, 0.253, 0.250): 8 S at 2.78–3.21 Å
   Lu (0.000, 0.500, 0.500): 6 S at 2.59–2.69 Å
   S (0.500, 0.357, 0.563): 2 Lu at 2.69 Å, 3 Pr at 2.95–3.21 Å
   S (0.000, 0.413, 0.250): 2 Lu at 2.59 Å, 2 Pr at 2.78 Å

---

# Crystal structures (±5 kJ/mol per atom)

LuPtSi
Space group Pnma (No. 62), 12 atoms in the conventional cell
Cell: a = 6.782 Å, b = 4.210 Å, c = 7.331 Å
Lu ×4 at 0.4978 0.2500 0.2011; neighbours 6 Pt at 2.90–3.13 Å, 6 Si at 2.91–3.11 Å, 6 Lu at 3.47–4.21 Å
Si ×4 at 0.3118 0.2500 0.5894; neighbours 4 Pt at 2.46–2.64 Å, 6 Lu at 2.91–3.11 Å
Pt ×4 at 0.7013 0.2500 0.5842; neighbours 4 Si at 2.46–2.64 Å, 6 Lu at 2.90–3.13 Å
Volume 52.3 Å³ per formula unit, formation energy -353 kJ/mol

---

Li2CoSnP2O8
Space group Cm (No. 8), 112 atoms in the conventional cell
Cell: a = 9.395 Å, b = 11.993 Å, c = 11.956 Å, β = 92.79 °
Li ×4 at 0.0970 0.8650 0.0540; neighbours 4 O at 1.93–2.35 Å
Li ×4 at 0.6812 0.8912 0.9332; neighbours 4 O at 1.79–2.11 Å
Li ×4 at 0.3479 0.8794 0.4900; neighbours 6 O at 1.95–2.44 Å
Li ×4 at 0.8599 0.8726 0.5049; neighbours 6 O at 2.04–2.26 Å
Co ×4 at 0.5744 0.2516 0.3111; neighbours 5 O at 1.98–2.11 Å
Co ×2 at 0.6471 0.5000 0.6950; neighbours 6 O at 2.06–2.16 Å
Co ×2 at 0.6518 0.0000 0.6851; neighbours 6 O at 2.02–2.41 Å
Sn ×2 at 0.8296 0.0000 0.2527; neighbours 5 O at 2.18–2.52 Å
Sn ×2 at 0.4534 0.0000 0.1561; neighbours 5 O at 2.11–2.79 Å
Sn ×4 at 0.3822 0.7503 0.7705; neighbours 5 O at 2.25–2.39 Å
P ×4 at 0.3172 0.7525 0.1399; neighbours 4 O at 1.51–1.57 Å
P ×2 at 0.9636 0.0000 0.8666; neighbours 4 O at 1.51–1.56 Å
P ×2 at 0.4580 0.0000 0.8501; neighbours 4 O at 1.49–1.57 Å
P ×2 at 0.5657 0.5000 0.4330; neighbours 4 O at 1.49–1.57 Å
P ×2 at 0.5587 0.0000 0.4203; neighbours 4 O at 1.53–1.56 Å
P ×4 at 0.6562 0.2507 0.5839; neighbours 4 O at 1.52–1.57 Å
O ×2 at 0.5179 0.5000 0.9880; neighbours 1 P at 1.51 Å, 2 Li at 1.93 Å
O ×2 at 0.5147 0.0000 0.9728; neighbours 1 P at 1.54 Å, 2 Li at 2.11 Å, 1 Sn at 2.29 Å
O ×4 at 0.7465 0.2102 0.0323; neighbours 1 P at 1.51 Å, 2 Li at 1.79–2.35 Å
O ×4 at 0.4782 0.7289 0.1516; neighbours 1 P at 1.54 Å, 1 Li at 2.00 Å, 1 Co at 2.08 Å
O ×2 at 0.7991 0.0000 0.8554; neighbours 1 P at 1.54 Å, 2 Li at 1.97 Å, 1 Co at 2.41 Å
O ×2 at 0.3004 0.0000 0.8306; neighbours 1 P at 1.49 Å, 1 Co at 2.12 Å
O ×2 at 0.7238 0.0000 0.4110; neighbours 1 P at 1.56 Å, 1 Sn at 2.18 Å, 2 Li at 2.26 Å
O ×2 at 0.7244 0.5000 0.4354; neighbours 1 P at 1.49 Å, 2 Li at 1.95 Å
O ×4 at 0.4962 0.7499 0.6017; neighbours 1 P at 1.53 Å, 2 Li at 2.23–2.44 Å, 1 Sn at 2.33 Å
O ×4 at 0.6984 0.2511 0.4628; neighbours 1 P at 1.52 Å, 2 Li at 2.10–2.16 Å, 1 Co at 2.11 Å
O ×2 at 0.5021 0.5000 0.5493; neighbours 1 P at 1.54 Å, 2 Li at 2.08 Å, 1 Co at 2.16 Å
O ×2 at 0.5169 0.0000 0.5425; neighbours 1 P at 1.53 Å, 1 Co at 2.07 Å, 2 Li at 2.22 Å
O ×4 at 0.2875 0.8811 0.1409; neighbours 1 P at 1.57 Å, 1 Li at 2.03 Å, 1 Sn at 2.11 Å
O ×4 at 0.7529 0.7988 0.2449; neighbours 1 P at 1.55 Å, 1 Co at 1.98 Å, 1 Sn at 2.52 Å
O ×4 at 0.5226 0.6008 0.8010; neighbours 1 P at 1.56 Å, 1 Co at 2.14 Å, 1 Sn at 2.25 Å
O ×4 at 0.5337 0.1012 0.7950; neighbours 1 P at 1.57 Å, 1 Li at 2.11 Å, 1 Co at 2.14 Å, 1 Sn at 2.29 Å
O ×4 at 0.4944 0.6008 0.3676; neighbours 1 P at 1.57 Å, 1 Co at 2.05 Å, 1 Li at 2.14 Å, 1 Sn at 2.35 Å
O ×4 at 0.4926 0.1046 0.3640; neighbours 1 P at 1.54 Å, 1 Co at 2.04 Å, 1 Li at 2.09 Å, 1 Sn at 2.79 Å
O ×4 at 0.2318 0.8527 0.6403; neighbours 1 P at 1.55 Å, 1 Co at 2.06 Å, 1 Li at 2.17 Å, 1 Sn at 2.39 Å
O ×4 at 0.7346 0.8527 0.6383; neighbours 1 P at 1.57 Å, 1 Co at 2.02 Å, 1 Li at 2.04 Å, 1 Sn at 2.39 Å
Volume 168.2 Å³ per formula unit, formation energy -3052 kJ/mol

---

NaMg14Cu
Space group P-6m2 (No. 187), 16 atoms in the conventional cell
Cell: a = 6.338 Å, c = 10.194 Å
Na ×1 at 0.0000 0.0000 0.5000; neighbours 12 Mg at 3.17–3.24 Å
Mg ×3 at 0.9933 0.4967 0.0000; neighbours 10 Mg at 3.04–3.23 Å, 2 Cu at 3.17 Å
Mg ×3 at 0.0057 0.5028 0.5000; neighbours 10 Mg at 3.11–3.26 Å, 2 Na at 3.17 Å
Mg ×6 at 0.1635 0.8365 0.2354; neighbours 1 Cu at 3.00 Å, 10 Mg at 3.04–3.26 Å, 1 Na at 3.24 Å
Mg ×2 at 0.6667 0.3333 0.2551; neighbours 12 Mg at 3.11–3.18 Å
Cu ×1 at 0.0000 0.0000 0.0000; neighbours 12 Mg at 3.00–3.17 Å
Volume 354.6 Å³ per formula unit, formation energy 76 kJ/mol
Same arrangement of atoms: Mg14TiNb, RbMg14Cu, CaMg14La, KMg14Zn

---

Dy2Rh12P7
Space group P-3 (No. 147), 21 atoms in the conventional cell
Cell: a = 9.495 Å, c = 3.807 Å
Dy ×2 at 0.3333 0.6667 0.7492; neighbours 6 P at 2.97 Å, 12 Rh at 3.01–3.39 Å, 2 Dy at 3.81 Å
P ×1 at 0.0000 0.0000 0.5000; neighbours 6 Rh at 2.35 Å
P ×6 at 0.4057 0.2866 0.7533; neighbours 7 Rh at 2.31–2.54 Å, 2 Dy at 2.97 Å
Rh ×6 at 0.4486 0.0669 0.7506; neighbours 4 P at 2.31–2.54 Å, 5 Rh at 2.72–2.82 Å, 3 Dy at 3.01–3.39 Å
Rh ×6 at 0.1500 0.2607 0.7511; neighbours 4 P at 2.31–2.46 Å, 7 Rh at 2.77–2.88 Å, 1 Dy at 3.34 Å
Volume 297.3 Å³ per formula unit, formation energy -1950 kJ/mol
Same arrangement of atoms: Y2Rh12As7, Tb2Rh12P7, Sr2Rh12P7, Zr2Rh12P7

---

SmErRu2
Space group Fm-3m (No. 225), 16 atoms in the conventional cell
Cell: a = 6.754 Å
Sm ×4 at 0.5000 0.5000 0.0000; neighbours 8 Ru at 2.92 Å, 6 Er at 3.38 Å, 12 Sm at 4.78 Å
Er ×4 at 0.0000 0.0000 0.5000; neighbours 8 Ru at 2.92 Å, 6 Sm at 3.38 Å
Ru ×8 at 0.2500 0.2500 0.2500; neighbours 4 Er at 2.92 Å, 4 Sm at 2.92 Å, 6 Ru at 3.38 Å
Volume 77.0 Å³ per formula unit, formation energy -103 kJ/mol
Same arrangement of atoms: TaMn2Ge, TaCo2Zn, ThRu2In, MgTmPd2

---

Li4Cu3V3Sb2O16
Space group P1 (No. 1), 28 atoms in the conventional cell
Cell: a = 5.808 Å, b = 5.831 Å, c = 9.617 Å, α = 92.16 °, β = 90.41 °, γ = 118.39 °
Li ×1 at 0.3205 0.6697 0.9111; neighbours 4 O at 1.97–2.06 Å
Li ×1 at 0.0069 0.0125 0.9916; neighbours 4 O at 1.86–1.93 Å
Li ×1 at 0.9999 0.9993 0.4805; neighbours 4 O at 1.81–2.11 Å
Li ×1 at 0.6629 0.3062 0.3992; neighbours 4 O at 1.89–2.01 Å
V ×1 at 0.1764 0.3467 0.2243; neighbours 6 O at 1.84–2.08 Å
V ×1 at 0.8243 0.1775 0.7202; neighbours 6 O at 1.83–2.11 Å, 1 V at 2.85 Å
V ×1 at 0.3388 0.1873 0.7118; neighbours 6 O at 1.78–2.11 Å, 1 V at 2.85 Å
Cu ×1 at 0.6593 0.8284 0.2079; neighbours 6 O at 1.94–2.41 Å
Cu ×1 at 0.1665 0.8263 0.2084; neighbours 6 O at 1.91–2.33 Å
Cu ×1 at 0.8324 0.6652 0.7075; neighbours 6 O at 1.96–2.30 Å
Sb ×1 at 0.3458 0.6727 0.4851; neighbours 6 O at 1.97–2.10 Å
Sb ×1 at 0.6694 0.3434 0.9945; neighbours 6 O at 1.91–2.11 Å
O ×1 at 0.6806 0.8383 0.5923; neighbours 1 Sb at 1.97 Å, 1 Li at 1.98 Å, 1 Cu at 1.99 Å, 1 V at 2.09 Å
O ×1 at 0.4792 0.9444 0.3473; neighbours 1 Li at 1.90 Å, 1 Sb at 1.97 Å, 2 Cu at 1.99–2.06 Å
O ×1 at 0.3144 0.6308 0.1139; neighbours 1 V at 1.84 Å, 2 Cu at 1.93–1.96 Å, 1 Li at 1.97 Å
O ×1 at 0.0079 0.0158 0.2928; neighbours 1 Li at 1.81 Å, 1 V at 1.85 Å, 2 Cu at 1.91–1.94 Å
O ×1 at 0.9973 0.0144 0.7986; neighbours 2 V at 1.85–1.96 Å, 1 Li at 1.86 Å, 1 Cu at 1.96 Å
O ×1 at 0.2071 0.8702 0.5972; neighbours 1 V at 1.93 Å, 1 Sb at 1.98 Å, 1 Li at 2.04 Å, 1 Cu at 2.22 Å
O ×1 at 0.4572 0.4693 0.3592; neighbours 1 Li at 1.89 Å, 1 V at 1.91 Å, 1 Sb at 1.98 Å, 1 Cu at 2.41 Å
O ×1 at 0.0291 0.4873 0.3613; neighbours 1 Li at 1.92 Å, 1 V at 1.93 Å, 1 Sb at 1.99 Å, 1 Cu at 2.33 Å
O ×1 at 0.8355 0.6878 0.0818; neighbours 1 Li at 1.92 Å, 1 Sb at 1.92 Å, 2 Cu at 1.98–2.06 Å
O ×1 at 0.1723 0.3449 0.6074; neighbours 2 V at 1.92–2.11 Å, 1 Sb at 2.10 Å, 1 Li at 2.11 Å
O ×1 at 0.9502 0.4801 0.8437; neighbours 1 V at 1.91 Å, 1 Li at 1.98 Å, 1 Cu at 2.04 Å, 1 Sb at 2.07 Å
O ×1 at 0.4739 0.4448 0.8430; neighbours 1 V at 1.78 Å, 1 Li at 2.00 Å, 1 Sb at 2.11 Å, 1 Cu at 2.30 Å
O ×1 at 0.6689 0.3156 0.6083; neighbours 2 V at 1.83–1.99 Å, 1 Cu at 1.99 Å, 1 Li at 2.01 Å
O ×1 at 0.8514 0.1939 0.0894; neighbours 1 Sb at 1.91 Å, 1 Li at 1.91 Å, 1 V at 2.08 Å, 1 Cu at 2.24 Å
O ×1 at 0.5290 0.0414 0.8409; neighbours 2 V at 1.93–2.11 Å, 1 Li at 2.06 Å, 1 Sb at 2.09 Å
O ×1 at 0.3434 0.1858 0.0886; neighbours 1 Sb at 1.92 Å, 1 Li at 1.93 Å, 1 V at 2.08 Å, 1 Cu at 2.22 Å
Volume 286.2 Å³ per formula unit, formation energy -5144 kJ/mol

---

Lu5Pt2In4
Space group Pbam (No. 55), 22 atoms in the conventional cell
Cell: a = 7.881 Å, b = 17.741 Å, c = 3.522 Å
Lu ×4 at 0.6188 0.4170 0.5000; neighbours 2 Pt at 2.76 Å, 6 In at 3.13–3.27 Å, 6 Lu at 3.35–3.84 Å
Lu ×4 at 0.7418 0.2203 0.5000; neighbours 4 Pt at 2.87 Å, 6 In at 3.24–3.32 Å, 7 Lu at 3.52–4.35 Å
Lu ×2 at 0.5000 0.0000 0.5000; neighbours 8 In at 3.13–3.23 Å, 6 Lu at 3.35–4.35 Å
In ×4 at 0.9229 0.3510 0.0000; neighbours 2 Pt at 2.87–3.24 Å, 8 Lu at 3.20–3.32 Å, 3 In at 3.25–3.52 Å
In ×4 at 0.7917 0.0674 0.0000; neighbours 1 Pt at 2.93 Å, 8 Lu at 3.13–3.27 Å, 3 In at 3.25–3.52 Å
Pt ×4 at 0.5257 0.3043 0.0000; neighbours 6 Lu at 2.76–2.88 Å, 3 In at 2.87–3.24 Å
Volume 246.2 Å³ per formula unit, formation energy -932 kJ/mol

K2NaAsCl6
Space group Fm-3m (No. 225), 40 atoms in the conventional cell
Cell: a = 10.209 Å
K ×8 at 0.2500 0.7500 0.7500; neighbours 12 Cl at 3.61 Å
Na ×4 at 0.0000 0.0000 0.0000; neighbours 6 Cl at 2.65 Å
As ×4 at 0.5000 0.5000 0.5000; neighbours 6 Cl at 2.46 Å
Cl ×24 at 0.7408 0.0000 0.0000; neighbours 1 As at 2.46 Å, 1 Na at 2.65 Å, 4 K at 3.61 Å
Volume 266.0 Å³ per formula unit, formation energy -1544 kJ/mol

NbOF3
Space group P2_1/c (No. 14), 20 atoms in the conventional cell
Cell: a = 3.923 Å, b = 8.354 Å, c = 9.187 Å, β = 114.95 °
Nb ×4 at 0.7102 0.3564 0.6430; neighbours 2 O at 1.75–2.18 Å, 4 F at 1.84–2.09 Å
O ×4 at 0.1412 0.3706 0.6291; neighbours 2 Nb at 1.75–2.18 Å
F ×4 at 0.6021 0.6016 0.6021; neighbours 2 Nb at 2.09 Å
F ×4 at 0.6283 0.1396 0.6204; neighbours 1 Nb at 1.84 Å
F ×4 at 0.1365 0.8794 0.6397; neighbours 1 Nb at 1.84 Å
Volume 68.3 Å³ per formula unit, formation energy -1480 kJ/mol

---

# Crystal structures (±0.7 kcal/mol per atom)

Rb2LuCl5
Space group Pnma (No. 62), 32 atoms in the conventional cell
Cell: a = 9.154 Å, b = 7.184 Å, c = 14.483 Å
Rb ×4 at 0.1752 0.2500 0.4141
Rb ×4 at 0.4658 0.2500 0.7076
Lu ×4 at 0.1898 0.2500 0.0634
Cl ×4 at 0.0311 0.2500 0.2066
Cl ×8 at 0.3520 0.9892 0.1136
Cl ×4 at 0.2835 0.2500 0.8957
Cl ×4 at 0.0000 0.5000 0.0000
Volume 238.1 Å³ per formula unit, formation energy -459 kcal/mol

---

Rb3LuCl6
Space group Fm-3m (No. 225), 40 atoms in the conventional cell
Cell: a = 11.150 Å
Rb ×8 at 0.2500 0.2500 0.2500
Rb ×4 at 0.0000 0.0000 0.0000
Lu ×4 at 0.0000 0.0000 0.5000
Cl ×24 at 0.7294 0.0000 0.0000
Volume 346.6 Å³ per formula unit, formation energy -551 kcal/mol
Same arrangement of atoms: Rb3IrF6, Rb3SbCl6, Cs3AuBr6, Na3GaF6

---

Rb3LuCl6
Space group C2/c (No. 15), 80 atoms in the conventional cell
Cell: a = 25.347 Å, b = 7.786 Å, c = 12.531 Å, β = 99.53 °
Rb ×8 at 0.0519 0.2413 0.9369
Rb ×8 at 0.1541 0.3176 0.6459
Rb ×8 at 0.3379 0.3148 0.6978
Lu ×4 at 0.5000 0.2916 0.7500
Lu ×4 at 0.2500 0.2500 0.0000
Cl ×8 at 0.1712 0.4491 0.9213
Cl ×8 at 0.4403 0.0650 0.8206
Cl ×8 at 0.3223 0.4645 0.9653
Cl ×8 at 0.4398 0.4614 0.3004
Cl ×8 at 0.4428 0.2858 0.5621
Cl ×8 at 0.2502 0.1140 0.8113
Volume 304.9 Å³ per formula unit, formation energy -570 kcal/mol